Relaxed crystal structures (calculated, ±5 kJ/mol per atom)

### Ta6U2O19
Space group P2_1/m (No. 11), 54 atoms in the conventional cell
Cell: a = 6.173 Å, b = 19.959 Å, c = 6.379 Å, β = 118.77 °
U ×4 at 0.3350 0.4911 0.6712; neighbours 7 O at 2.26–2.58 Å
Ta ×4 at 0.6671 0.1563 0.6584; neighbours 7 O at 1.86–2.78 Å
Ta ×4 at 0.3778 0.1559 0.0062; neighbours 7 O at 1.89–2.22 Å
Ta ×4 at 0.0061 0.1566 0.3469; neighbours 7 O at 1.88–2.74 Å
O ×4 at 0.6669 0.8616 0.3349; neighbours 3 Ta at 2.09–2.11 Å, 1 U at 2.58 Å
O ×4 at 0.3320 0.6567 0.6593; neighbours 3 Ta at 2.02–2.07 Å
O ×2 at 0.3900 0.2500 0.9740; neighbours 2 Ta at 1.89 Å
O ×2 at 0.4045 0.7500 0.3797; neighbours 2 Ta at 1.91 Å
O ×2 at 0.9767 0.7500 0.5834; neighbours 2 Ta at 1.91 Å
O ×4 at 0.6241 0.0570 0.5998; neighbours 1 Ta at 2.01 Å, 2 U at 2.26–2.28 Å
O ×4 at 0.3990 0.0562 0.0208; neighbours 1 Ta at 1.99 Å, 2 U at 2.27 Å
O ×4 at 0.9916 0.8450 0.2228; neighbours 3 Ta at 1.86–2.74 Å
O ×4 at 0.7360 0.3457 0.0035; neighbours 3 Ta at 2.02–2.22 Å
O ×4 at 0.2294 0.3433 0.2262; neighbours 3 Ta at 1.88–2.78 Å
O ×4 at 0.9844 0.4426 0.3819; neighbours 1 Ta at 2.00 Å, 2 U at 2.26–2.28 Å
Volume 344.5 Å³ per formula unit, formation energy −8388 kJ/mol

---

### Hg2NO4
Space group P2_1/c (No. 14), 28 atoms in the conventional cell
Cell: a = 5.505 Å, b = 6.607 Å, c = 11.501 Å, β = 99.62 °
Hg ×4 at 0.5008 0.1932 0.2599; neighbours 4 O at 2.05–2.77 Å
Hg ×4 at 0.8246 0.5122 0.5568; neighbours 2 O at 2.14–2.77 Å, 1 Hg at 2.51 Å
N ×4 at 0.9538 0.0184 0.6389; neighbours 3 O at 1.24–1.27 Å
O ×4 at 0.0292 0.3657 0.7932; neighbours 1 N at 1.27 Å, 1 Hg at 2.72 Å
O ×4 at 0.5158 0.9548 0.1464; neighbours 4 Hg at 2.05–2.77 Å
O ×4 at 0.7469 0.4028 0.1066; neighbours 1 N at 1.25 Å, 1 Hg at 2.77 Å
O ×4 at 0.1414 0.4147 0.1060; neighbours 1 N at 1.24 Å
Volume 103.1 Å³ per formula unit, formation energy −258 kJ/mol

---

### LiCa11Sb9
Space group P4_2/mnm (No. 136), 84 atoms in the conventional cell
Cell: a = 11.837 Å, c = 17.158 Å
Li ×4 at 0.5972 0.5972 0.0000; neighbours 4 Sb at 2.80–2.90 Å, 7 Ca at 3.31–3.80 Å
Ca ×4 at 0.7950 0.7950 0.0000; neighbours 4 Sb at 3.05–3.13 Å, 1 Li at 3.31 Å, 6 Ca at 3.60–4.32 Å
Ca ×4 at 0.6748 0.3252 0.0000; neighbours 7 Sb at 3.09–3.71 Å, 2 Li at 3.35 Å, 8 Ca at 4.02 Å
Ca ×16 at 0.5167 0.7492 0.1867; neighbours 7 Sb at 3.10–3.63 Å, 6 Ca at 3.70–4.04 Å, 1 Li at 3.80 Å
Ca ×4 at 0.5000 0.5000 0.3469; neighbours 7 Sb at 3.11–3.80 Å, 10 Ca at 4.04–4.32 Å
Ca ×16 at 0.5203 0.8430 0.3958; neighbours 6 Sb at 3.08–3.38 Å, 8 Ca at 3.58–4.15 Å
Sb ×8 at 0.5331 0.8332 0.0000; neighbours 1 Li at 2.90 Å, 8 Ca at 3.09–3.36 Å
Sb ×8 at 0.8156 0.8156 0.1768; neighbours 1 Sb at 2.90 Å, 8 Ca at 3.05–3.63 Å
Sb ×8 at 0.7251 0.7251 0.3208; neighbours 1 Sb at 2.90 Å, 8 Ca at 3.08–3.80 Å
Sb ×4 at 0.5000 0.0000 0.2500; neighbours 8 Ca at 3.13–3.17 Å
Sb ×4 at 0.5000 0.5000 0.1331; neighbours 2 Li at 2.80 Å, 7 Ca at 3.10–3.71 Å
Sb ×4 at 0.8755 0.1245 0.0000; neighbours 7 Ca at 3.35–3.38 Å
Volume 601.0 Å³ per formula unit, formation energy −2292 kJ/mol

---

### Rb2MgMo2P2Cl2O10
Space group Cm (No. 8), 38 atoms in the conventional cell
Cell: a = 9.141 Å, b = 9.383 Å, c = 7.385 Å, β = 99.24 °
Rb ×4 at 0.9756 0.8086 0.4700; neighbours 5 O at 2.83–3.31 Å, 4 Cl at 3.33–3.50 Å
Mg ×2 at 0.9408 0.5000 0.7369; neighbours 3 O at 1.96–2.00 Å, 2 Cl at 2.37–2.62 Å
Mo ×2 at 0.7542 0.0000 0.9320; neighbours 5 O at 1.67–2.16 Å, 1 Cl at 2.75 Å
Mo ×2 at 0.7706 0.5000 0.0924; neighbours 5 O at 1.79–2.08 Å, 1 Cl at 2.64 Å
P ×4 at 0.5031 0.7475 0.9983; neighbours 4 O at 1.52–1.56 Å
Cl ×2 at 0.7797 0.5000 0.4512; neighbours 1 Mg at 2.37 Å, 1 Mo at 2.64 Å, 4 Rb at 3.33–3.40 Å
Cl ×2 at 0.6664 0.0000 0.5584; neighbours 1 Mg at 2.62 Å, 1 Mo at 2.75 Å, 4 Rb at 3.39–3.50 Å
O ×4 at 0.0724 0.6485 0.8711; neighbours 1 P at 1.56 Å, 1 Mg at 2.00 Å, 1 Mo at 2.16 Å, 1 Rb at 3.31 Å
O ×2 at 0.7902 0.0000 0.1610; neighbours 1 Mo at 1.67 Å, 2 Rb at 3.17 Å
O ×4 at 0.8984 0.8442 0.8645; neighbours 1 P at 1.53 Å, 1 Mo at 2.08 Å, 1 Rb at 3.12 Å
O ×4 at 0.4248 0.8357 0.1289; neighbours 1 P at 1.53 Å, 1 Mo at 2.08 Å, 1 Rb at 2.83 Å
O ×4 at 0.6197 0.6592 0.1191; neighbours 1 P at 1.52 Å, 1 Mo at 2.06 Å, 1 Rb at 3.10 Å
O ×2 at 0.7599 0.5000 0.8477; neighbours 1 Mo at 1.79 Å, 1 Mg at 1.96 Å
Volume 312.6 Å³ per formula unit, formation energy −4109 kJ/mol


Relaxed crystal structures (±0.05 eV per atom)

### LiBiF4
Space group I4_1/a (No. 88), 24 atoms in the conventional cell, origin choice 2
Cell: a = 5.224 Å, c = 11.179 Å
Li ×4 at 0.5000 0.2500 0.8750; neighbours 4 F at 1.88 Å
Bi ×4 at 0.0000 0.7500 0.8750; neighbours 8 F at 2.32–2.38 Å
F ×16 at 0.6580 0.4749 0.2051; neighbours 1 Li at 1.88 Å, 2 Bi at 2.32–2.38 Å
Volume 76.3 Å³ per formula unit, formation energy -15.84 eV per formula unit

### EuAu
Space group Pnma (No. 62), 8 atoms in the conventional cell
Cell: a = 7.776 Å, b = 4.671 Å, c = 6.023 Å
Eu ×4 at 0.6813 0.2500 0.3641; neighbours 7 Au at 3.19–3.23 Å, 10 Eu at 3.96–4.67 Å
Au ×4 at 0.5388 0.2500 0.8619; neighbours 2 Au at 2.93 Å, 7 Eu at 3.19–3.23 Å
Volume 54.7 Å³ per formula unit, formation energy -1.44 eV per formula unit

### Dy3ReO7
Space group C222_1 (No. 20), 44 atoms in the conventional cell
Cell: a = 7.371 Å, b = 10.439 Å, c = 7.402 Å
Dy ×4 at 0.0195 0.5000 0.5000; neighbours 8 O at 2.30–2.78 Å
Dy ×8 at 0.2327 0.7670 0.2536; neighbours 7 O at 2.20–2.39 Å
Re ×4 at 0.5009 0.5000 0.5000; neighbours 6 O at 1.93–2.00 Å
O ×8 at 0.6893 0.3736 0.5327; neighbours 1 Re at 1.93 Å, 3 Dy at 2.27–2.78 Å
O ×8 at 0.2972 0.3772 0.5259; neighbours 1 Re at 1.98 Å, 3 Dy at 2.27–2.42 Å
O ×4 at 0.0000 0.3700 0.2500; neighbours 4 Dy at 2.24–2.30 Å
O ×4 at 0.0000 0.3650 0.7500; neighbours 4 Dy at 2.20–2.33 Å
O ×4 at 0.0000 0.9267 0.2500; neighbours 2 Re at 2.00 Å, 2 Dy at 2.39 Å
Volume 142.4 Å³ per formula unit, formation energy -35.16 eV per formula unit

### Pr2Se3
Space group I-42d (No. 122), 80 atoms in the conventional cell
Cell: a = 8.834 Å, c = 26.502 Å
Pr ×8 at 0.5000 0.5000 0.6664; neighbours 8 Se at 2.95–3.13 Å
Pr ×8 at 0.8798 0.2500 0.6250; neighbours 8 Se at 2.96–3.19 Å
Pr ×16 at 0.7577 0.6336 0.5397; neighbours 8 Se at 2.93–3.26 Å
Se ×16 at 0.4276 0.8255 0.6831; neighbours 6 Pr at 2.97–3.26 Å
Se ×16 at 0.1798 0.4266 0.6464; neighbours 5 Pr at 2.93–3.14 Å
Se ×16 at 0.9200 0.3269 0.5160; neighbours 5 Pr at 2.94–3.13 Å
Volume 129.3 Å³ per formula unit, formation energy -11.07 eV per formula unit

### CaMg2C3O9
Space group P-3 (No. 147), 30 atoms in the conventional cell
Cell: a = 4.729 Å, c = 15.599 Å
Ca ×2 at 0.3333 0.6667 0.8278; neighbours 6 O at 2.35 Å
Mg ×1 at 0.0000 0.0000 0.5000; neighbours 6 O at 2.12 Å
Mg ×2 at 0.3333 0.6667 0.3452; neighbours 6 O at 2.06–2.12 Å
Mg ×1 at 0.0000 0.0000 0.0000; neighbours 6 O at 2.06 Å
C ×2 at 0.3333 0.6667 0.0781; neighbours 3 O at 1.28 Å
C ×2 at 0.6667 0.3333 0.4219; neighbours 3 O at 1.28 Å
C ×2 at 0.0000 0.0000 0.7341; neighbours 3 O at 1.28 Å
O ×6 at 0.7491 0.7130 0.7354; neighbours 1 C at 1.28 Å, 1 Mg at 2.06 Å, 1 Ca at 2.36 Å
O ×6 at 0.0805 0.3811 0.0793; neighbours 1 C at 1.28 Å, 1 Mg at 2.06 Å, 1 Ca at 2.35 Å
O ×6 at 0.3937 0.0629 0.4218; neighbours 1 C at 1.28 Å, 2 Mg at 2.12 Å
Volume 151.1 Å³ per formula unit, formation energy -35.93 eV per formula unit

### Zr6Nb2O17
Space group C2 (No. 5), 100 atoms in the conventional cell
Cell: a = 41.192 Å, b = 5.203 Å, c = 4.969 Å, β = 96.12 °
Zr ×2 at 0.0000 0.7725 0.0000; neighbours 8 O at 2.01–2.49 Å
Zr ×2 at 0.5000 0.7676 0.5000; neighbours 8 O at 2.09–2.47 Å
Zr ×4 at 0.9353 0.8823 0.4600; neighbours 7 O at 2.01–2.20 Å
Zr ×4 at 0.8723 0.4486 0.3928; neighbours 8 O at 2.01–2.97 Å
Zr ×4 at 0.8729 0.9530 0.8695; neighbours 8 O at 2.03–2.99 Å
Zr ×4 at 0.8096 0.3771 0.8067; neighbours 8 O at 2.06–2.32 Å
Zr ×4 at 0.7513 0.4548 0.2631; neighbours 8 O at 2.01–2.49 Å
Nb ×4 at 0.9349 0.3853 0.9194; neighbours 7 O at 1.93–2.14 Å
Nb ×4 at 0.8120 0.8797 0.3436; neighbours 7 O at 1.88–2.17 Å
O ×4 at 0.9738 0.4394 0.1638; neighbours 1 Nb at 1.93 Å, 2 Zr at 2.09–2.24 Å
O ×4 at 0.9766 0.9437 0.2879; neighbours 3 Zr at 2.01–2.16 Å
O ×4 at 0.9648 0.1048 0.7532; neighbours 1 Nb at 2.13 Å, 3 Zr at 2.14–2.49 Å
O ×4 at 0.9652 0.5922 0.6897; neighbours 1 Nb at 2.08 Å, 3 Zr at 2.19–2.47 Å
O ×4 at 0.9170 0.0774 0.0997; neighbours 1 Nb at 2.01 Å, 2 Zr at 2.13–2.14 Å
O ×4 at 0.9154 0.5637 0.2170; neighbours 1 Nb at 1.98 Å, 2 Zr at 2.15 Å
O ×4 at 0.9045 0.1826 0.6135; neighbours 3 Zr at 2.14–2.26 Å, 1 Nb at 2.14 Å
O ×4 at 0.9048 0.6677 0.7121; neighbours 1 Nb at 2.12 Å, 3 Zr at 2.17–2.27 Å
O ×4 at 0.8586 0.8069 0.2179; neighbours 2 Zr at 2.03–2.11 Å, 1 Nb at 2.11 Å
O ×4 at 0.8572 0.2998 0.0270; neighbours 3 Zr at 2.01–2.18 Å
O ×4 at 0.8415 0.1489 0.5544; neighbours 1 Nb at 2.06 Å, 3 Zr at 2.17–2.25 Å
O ×4 at 0.8415 0.6581 0.6501; neighbours 3 Zr at 2.17–2.22 Å, 1 Nb at 2.17 Å
O ×4 at 0.8036 0.0117 0.9916; neighbours 1 Nb at 1.88 Å, 3 Zr at 2.14–2.99 Å
O ×4 at 0.8032 0.5404 0.1743; neighbours 1 Nb at 1.97 Å, 3 Zr at 2.06–2.97 Å
O ×4 at 0.7809 0.6800 0.5826; neighbours 1 Nb at 2.11 Å, 3 Zr at 2.15–2.23 Å
O ×4 at 0.7819 0.1550 0.4792; neighbours 1 Nb at 2.05 Å, 3 Zr at 2.21–2.23 Å
O ×4 at 0.7442 0.8203 0.1112; neighbours 3 Zr at 2.01–2.32 Å
Volume 264.7 Å³ per formula unit, formation energy -87.92 eV per formula unit

### SrAl2O4
Space group P6_122 (No. 178), 42 atoms in the conventional cell
Cell: a = 5.115 Å, c = 25.080 Å
Sr ×6 at 0.9959 0.9979 0.0833; neighbours 8 O at 2.51–3.13 Å
Al ×12 at 0.6418 0.2922 0.6846; neighbours 4 O at 1.75 Å
O ×6 at 0.4213 0.5787 0.9167; neighbours 2 Al at 1.75 Å, 2 Sr at 2.65 Å
O ×12 at 0.0106 0.3697 0.1838; neighbours 2 Al at 1.75 Å, 2 Sr at 2.51–3.13 Å
O ×6 at 0.3364 0.0000 0.5000; neighbours 2 Al at 1.75 Å, 2 Sr at 2.70 Å
Volume 94.7 Å³ per formula unit, formation energy -24.23 eV per formula unit

### Mo3Te2S4
Space group P3m1 (No. 156), 9 atoms in the conventional cell
Cell: a = 3.261 Å, c = 28.033 Å
Te ×1 at 0.3333 0.6667 0.5082; neighbours 3 Mo at 2.68 Å, 6 Te at 3.26 Å
Te ×1 at 0.3333 0.6667 0.6438; neighbours 3 Mo at 2.67 Å, 6 Te at 3.26 Å
Mo ×1 at 0.0000 0.0000 0.1249; neighbours 6 S at 2.42 Å
Mo ×1 at 0.0000 0.0000 0.5761; neighbours 6 Te at 2.67 Å, 6 Mo at 3.26 Å
Mo ×1 at 0.3333 0.6667 0.3400; neighbours 6 S at 2.42 Å
S ×1 at 0.0000 0.0000 0.3946; neighbours 3 Mo at 2.42 Å
S ×1 at 0.3333 0.6667 0.0704; neighbours 3 Mo at 2.42 Å
S ×1 at 0.3333 0.6667 0.1794; neighbours 3 Mo at 2.43 Å
S ×1 at 0.0000 0.0000 0.2855; neighbours 3 Mo at 2.42 Å
Volume 258.1 Å³ per formula unit, formation energy -5.86 eV per formula unit